Crystal structures (computed, machine-learned potential, ±0.05 eV per atom)

Mg14HfAl
Space group P-6m2 (No. 187), 16 atoms in the conventional cell
Cell: a = 6.330 Å, c = 10.111 Å
Hf ×1 at 0.0000 0.0000 0.5000; neighbours 12 Mg at 3.10–3.17 Å
Mg ×3 at 0.9965 0.4983 0.0000; neighbours 10 Mg at 3.13–3.20 Å, 2 Al at 3.17 Å
Mg ×3 at 0.0074 0.5037 0.5000; neighbours 10 Mg at 3.09–3.24 Å, 2 Hf at 3.17 Å
Mg ×6 at 0.1615 0.8385 0.2482; neighbours 10 Mg at 3.07–3.26 Å, 1 Al at 3.07 Å, 1 Hf at 3.10 Å
Mg ×2 at 0.6667 0.3333 0.2567; neighbours 12 Mg at 3.09–3.17 Å
Al ×1 at 0.0000 0.0000 0.0000; neighbours 12 Mg at 3.07–3.17 Å
Volume 350.9 Å³ per formula unit, formation energy 0.62 eV per formula unit
Same arrangement of atoms: LiMg14Mn, Mg14MoCu, Mg14AlBi, SrMg14Cd

---

RbIn3O5
Space group Pnma (No. 62), 36 atoms in the conventional cell
Cell: a = 9.792 Å, b = 3.292 Å, c = 16.595 Å
Rb ×4 at 0.5355 0.2500 0.6296; neighbours 8 O at 2.91–3.46 Å
In ×4 at 0.1870 0.2500 0.6813; neighbours 6 O at 2.08–2.38 Å
In ×4 at 0.3481 0.2500 0.0121; neighbours 6 O at 2.10–2.32 Å
In ×4 at 0.1093 0.2500 0.3397; neighbours 6 O at 2.06–2.53 Å
O ×4 at 0.0234 0.2500 0.5753; neighbours 6 In at 2.25–2.53 Å
O ×4 at 0.2304 0.2500 0.4454; neighbours 3 In at 2.12 Å, 2 Rb at 3.08 Å
O ×4 at 0.3026 0.2500 0.7864; neighbours 3 In at 2.06–2.08 Å, 2 Rb at 2.96–3.46 Å
O ×4 at 0.2199 0.2500 0.1136; neighbours 3 In at 2.10–2.19 Å, 2 Rb at 3.01 Å
O ×4 at 0.4317 0.2500 0.2269; neighbours 3 In at 2.06–2.15 Å, 2 Rb at 2.91 Å
Volume 133.7 Å³ per formula unit, formation energy -16.90 eV per formula unit

---

Sr2Mn3B2O10
Space group P1 (No. 1), 17 atoms in the conventional cell
Cell: a = 3.651 Å, b = 5.815 Å, c = 10.062 Å, α = 80.21 °, β = 80.52 °, γ = 89.55 °
Sr ×1 at 0.5974 0.9285 0.6450; neighbours 8 O at 2.50–2.82 Å
Sr ×1 at 0.9546 0.0243 0.9972; neighbours 8 O at 2.44–2.87 Å
Mn ×1 at 0.4546 0.5390 0.0012; neighbours 6 O at 1.80–2.66 Å
Mn ×1 at 0.2128 0.1668 0.2911; neighbours 4 O at 1.84–1.98 Å
Mn ×1 at 0.1531 0.3861 0.5294; neighbours 6 O at 1.81–2.05 Å
B ×1 at 0.0171 0.4391 0.7622; neighbours 3 O at 1.36–1.39 Å
B ×1 at 0.0708 0.6686 0.2481; neighbours 3 O at 1.36–1.40 Å
O ×1 at 0.2274 0.4884 0.3296; neighbours 1 B at 1.40 Å, 2 Mn at 1.97 Å
O ×1 at 0.0847 0.6261 0.6589; neighbours 1 B at 1.36 Å, 1 Mn at 2.05 Å, 2 Sr at 2.50–2.55 Å
O ×1 at 0.9210 0.4427 0.8982; neighbours 1 B at 1.36 Å, 2 Mn at 1.97–2.46 Å, 1 Sr at 2.48 Å
O ×1 at 0.0215 0.6267 0.1218; neighbours 1 B at 1.37 Å, 2 Mn at 1.95–2.66 Å, 1 Sr at 2.47 Å
O ×1 at 0.4102 0.2295 0.1084; neighbours 2 Mn at 1.84–1.93 Å, 2 Sr at 2.51–2.56 Å
O ×1 at 0.4999 0.8275 0.9001; neighbours 1 Mn at 1.80 Å, 3 Sr at 2.44–2.50 Å
O ×1 at 0.0656 0.2248 0.7176; neighbours 1 B at 1.39 Å, 1 Mn at 1.94 Å, 3 Sr at 2.68–2.82 Å
O ×1 at 0.9847 0.8816 0.2828; neighbours 1 B at 1.36 Å, 1 Mn at 1.88 Å, 1 Sr at 2.87 Å
O ×1 at 0.1767 0.0946 0.4793; neighbours 2 Mn at 1.85 Å, 2 Sr at 2.52–2.55 Å
O ×1 at 0.6476 0.4057 0.5290; neighbours 2 Mn at 1.81–1.85 Å, 1 Sr at 2.82 Å
Volume 207.6 Å³ per formula unit, formation energy -42.08 eV per formula unit

---

IrClOF6
Space group P2_1/c (No. 14), 72 atoms in the conventional cell
Cell: a = 5.483 Å, b = 18.832 Å, c = 11.368 Å, β = 105.26 °
Ir ×4 at 0.3266 0.3881 0.5425; neighbours 6 F at 1.84–1.86 Å
Ir ×4 at 0.5231 0.3856 0.1407; neighbours 6 F at 1.84–1.86 Å
Cl ×4 at 0.0004 0.2956 0.7710; neighbours 1 Cl at 1.93 Å
Cl ×4 at 0.8796 0.2969 0.9158; neighbours 1 Cl at 1.93 Å
O ×4 at 0.9603 0.4272 0.7932; neighbours 1 O at 1.17 Å
O ×4 at 0.8877 0.4272 0.8812; neighbours 1 O at 1.17 Å
F ×4 at 0.1881 0.4167 0.3843; neighbours 1 Ir at 1.84 Å
F ×4 at 0.4620 0.3585 0.7028; neighbours 1 Ir at 1.86 Å
F ×4 at 0.0340 0.3378 0.5417; neighbours 1 Ir at 1.86 Å
F ×4 at 0.6222 0.4364 0.5498; neighbours 1 Ir at 1.84 Å
F ×4 at 0.4559 0.3077 0.4869; neighbours 1 Ir at 1.85 Å
F ×4 at 0.1949 0.4663 0.6015; neighbours 1 Ir at 1.84 Å
F ×4 at 0.6466 0.3935 0.3071; neighbours 1 Ir at 1.84 Å
F ×4 at 0.8068 0.3331 0.1329; neighbours 1 Ir at 1.86 Å
F ×4 at 0.3587 0.3024 0.1619; neighbours 1 Ir at 1.85 Å
F ×4 at 0.6877 0.4684 0.1178; neighbours 1 Ir at 1.85 Å
F ×4 at 0.4034 0.3761 0.9721; neighbours 1 Ir at 1.86 Å
F ×4 at 0.2378 0.4378 0.1428; neighbours 1 Ir at 1.85 Å
Volume 141.5 Å³ per formula unit, formation energy -9.41 eV per formula unit

Crystal structure (±0.7 kcal/mol per atom)

KReO3
Space group Pm-3m (No. 221), 5 atoms in the conventional cell
Cell: a = 3.880 Å
K ×1 at 0.5000 0.5000 0.5000; neighbours 12 O at 2.74 Å
Re ×1 at 0.0000 0.0000 0.0000; neighbours 6 O at 1.94 Å
O ×3 at 0.0000 0.0000 0.5000; neighbours 2 Re at 1.94 Å, 4 K at 2.74 Å
Volume 58.4 Å³ per formula unit, formation energy -210 kcal/mol